Crystal structures (computed, machine-learned potential, ±3 kJ/mol per atom)

RbMgBO3
Space group P2_13 (No. 198), 24 atoms in the conventional cell
Cell: a = 6.900 Å
Rb ×4 at 0.1082 0.8918 0.3918; neighbours 9 O at 2.83–3.32 Å
Mg ×4 at 0.6097 0.1097 0.3903; neighbours 6 O at 2.11–2.15 Å
B ×4 at 0.6475 0.8525 0.1475; neighbours 3 O at 1.37 Å
O ×12 at 0.5001 0.8462 0.2806; neighbours 1 B at 1.37 Å, 2 Mg at 2.11–2.15 Å, 3 Rb at 2.83–3.32 Å
Volume 82.1 Å³ per formula unit, formation energy -1587 kJ/mol
Same arrangement of atoms: KMgBO3, CsCdBO3

RbMg6BO7
Space group Cm (No. 8), 30 atoms in the conventional cell
Cell: a = 5.870 Å, b = 5.982 Å, c = 11.656 Å, β = 91.08 °
Rb ×2 at 0.9940 0.0000 0.0285; neighbours 5 O at 2.61–3.74 Å
Mg ×2 at 0.0043 0.0000 0.5429; neighbours 5 O at 1.92–2.10 Å
Mg ×2 at 0.5077 0.0000 0.5328; neighbours 6 O at 2.09–2.27 Å
Mg ×4 at 0.7495 0.7495 0.3520; neighbours 3 O at 2.09 Å
Mg ×4 at 0.2646 0.2392 0.7278; neighbours 6 O at 2.02–2.28 Å
B ×2 at 0.6082 0.0000 0.8537; neighbours 3 O at 1.32–1.57 Å
O ×2 at 0.0069 0.0000 0.7077; neighbours 5 Mg at 1.92–2.13 Å, 1 Rb at 3.74 Å
O ×2 at 0.5002 0.0000 0.3538; neighbours 5 Mg at 2.09 Å
O ×2 at 0.5118 0.0000 0.7275; neighbours 1 B at 1.57 Å, 5 Mg at 2.04–2.27 Å
O ×4 at 0.6638 0.7982 0.8901; neighbours 1 B at 1.32 Å, 1 Mg at 2.02 Å, 2 Rb at 2.61–2.77 Å
O ×4 at 0.2557 0.2484 0.5322; neighbours 6 Mg at 2.09–2.28 Å
Volume 204.6 Å³ per formula unit, formation energy -3639 kJ/mol

RbMg6BO7
Space group Cm (No. 8), 30 atoms in the conventional cell
Cell: a = 5.874 Å, b = 5.983 Å, c = 11.278 Å, β = 91.66 °
Rb ×2 at 0.0016 0.0000 0.0426; neighbours 5 O at 2.63–3.38 Å
Mg ×2 at 0.0027 0.0000 0.5317; neighbours 6 O at 1.97–2.14 Å
Mg ×2 at 0.5074 0.0000 0.5407; neighbours 5 O at 2.10–2.12 Å
Mg ×4 at 0.7437 0.7492 0.3437; neighbours 3 O at 2.08 Å
Mg ×4 at 0.2654 0.2390 0.7293; neighbours 6 O at 2.02–2.26 Å
B ×2 at 0.6136 0.0000 0.8608; neighbours 3 O at 1.31–1.59 Å
O ×2 at 0.9930 0.0000 0.3422; neighbours 5 Mg at 2.10–2.14 Å, 1 Rb at 3.38 Å
O ×2 at 0.0076 0.0000 0.7062; neighbours 5 Mg at 1.97–2.13 Å
O ×2 at 0.5129 0.0000 0.7286; neighbours 1 B at 1.59 Å, 5 Mg at 2.04–2.15 Å
O ×4 at 0.6687 0.7978 0.8970; neighbours 1 B at 1.31 Å, 1 Mg at 2.02 Å, 2 Rb at 2.63–2.79 Å
O ×4 at 0.2541 0.2481 0.5286; neighbours 6 Mg at 2.08–2.26 Å
Volume 198.1 Å³ per formula unit, formation energy -3639 kJ/mol

RbMg30BO31
Space group Pmm2 (No. 25), 63 atoms in the conventional cell
Cell: a = 8.444 Å, b = 8.542 Å, c = 8.512 Å
Rb ×1 at 0.0000 0.0000 0.9998; neighbours 14 O at 2.34–3.69 Å
Mg ×1 at 0.0000 0.5000 0.9990; neighbours 3 O at 1.85–2.10 Å
Mg ×1 at 0.5000 0.0000 0.9974; neighbours 6 O at 1.88–2.23 Å
Mg ×1 at 0.0000 0.0000 0.5002; neighbours 6 O at 1.88–2.21 Å
Mg ×1 at 0.0000 0.5000 0.4951; neighbours 5 O at 2.07–2.12 Å
Mg ×1 at 0.5000 0.0000 0.5011; neighbours 6 O at 2.05–2.16 Å
Mg ×1 at 0.5000 0.5000 0.4955; neighbours 6 O at 1.95–2.23 Å
Mg ×4 at 0.7364 0.7544 0.9999; neighbours 6 O at 2.00–2.26 Å
Mg ×4 at 0.7495 0.7506 0.4995; neighbours 6 O at 2.11–2.15 Å
Mg ×2 at 0.0000 0.7501 0.7483; neighbours 5 O at 2.11–2.16 Å
Mg ×2 at 0.5000 0.7463 0.7527; neighbours 6 O at 2.10–2.21 Å
Mg ×2 at 0.0000 0.7495 0.2515; neighbours 6 O at 2.11–2.16 Å
Mg ×2 at 0.5000 0.7630 0.2487; neighbours 6 O at 2.03–2.25 Å
Mg ×2 at 0.7457 0.0000 0.7465; neighbours 6 O at 2.08–2.17 Å
Mg ×2 at 0.7312 0.5000 0.7460; neighbours 5 O at 1.96–2.31 Å
Mg ×2 at 0.7490 0.0000 0.2530; neighbours 6 O at 2.10–2.16 Å
Mg ×2 at 0.7519 0.5000 0.2536; neighbours 6 O at 2.04–2.21 Å
B ×1 at 0.5000 0.5000 0.0626; neighbours 3 O at 1.46 Å
O ×1 at 0.0000 0.0000 0.7212; neighbours 5 Mg at 1.88–2.16 Å, 1 Rb at 2.37 Å
O ×1 at 0.5000 0.0000 0.7417; neighbours 6 Mg at 2.05–2.18 Å
O ×1 at 0.5000 0.5000 0.7241; neighbours 5 Mg at 1.95–2.12 Å
O ×1 at 0.0000 0.0000 0.2789; neighbours 5 Mg at 1.88–2.15 Å, 1 Rb at 2.38 Å
O ×1 at 0.0000 0.5000 0.2458; neighbours 6 Mg at 2.10–2.13 Å
O ×1 at 0.5000 0.0000 0.2588; neighbours 6 Mg at 2.03–2.23 Å
O ×1 at 0.5000 0.5000 0.2339; neighbours 1 B at 1.46 Å, 5 Mg at 2.13–2.25 Å
O ×4 at 0.7483 0.7477 0.7518; neighbours 6 Mg at 2.10–2.16 Å, 1 Rb at 3.69 Å
O ×4 at 0.7506 0.7477 0.2476; neighbours 6 Mg at 2.11–2.16 Å, 1 Rb at 3.68 Å
O ×2 at 0.0000 0.7167 0.9995; neighbours 5 Mg at 1.85–2.25 Å, 1 Rb at 2.42 Å
O ×2 at 0.5000 0.7614 0.0049; neighbours 5 Mg at 2.00–2.15 Å
O ×2 at 0.0000 0.7417 0.5001; neighbours 6 Mg at 2.07–2.21 Å
O ×2 at 0.5000 0.7470 0.4930; neighbours 6 Mg at 2.08–2.21 Å
O ×2 at 0.7225 0.0000 0.0001; neighbours 5 Mg at 1.88–2.17 Å, 1 Rb at 2.34 Å
O ×2 at 0.6637 0.5000 0.0087; neighbours 1 B at 1.46 Å, 4 Mg at 2.21–2.31 Å
O ×2 at 0.7456 0.0000 0.4997; neighbours 6 Mg at 2.07–2.15 Å
O ×2 at 0.7489 0.5000 0.4933; neighbours 6 Mg at 2.04–2.16 Å
Volume 613.9 Å³ per formula unit, formation energy -17406 kJ/mol